Relaxed crystal structure (computed, from a machine-learned potential, ±4 kJ/mol per atom)

SrThF6
Space group P-6m2 (No. 187), 8 atoms in the conventional cell
Cell: a = 4.118 Å, c = 7.359 Å
Sr ×1 at 0.3333 0.6667 0.5000
Th ×1 at 0.0000 0.0000 0.0000
F ×1 at 0.6667 0.3333 0.5000
F ×1 at 0.6667 0.3333 0.0000
F ×2 at 0.3333 0.6667 0.8457
F ×2 at 0.0000 0.0000 0.2982
Volume 108.1 Å³ per formula unit, formation energy -3309 kJ/mol

Relaxed crystal structures (±6 kJ/mol per atom)

### Na3EuTi2Nb2O12
Space group Pmc2_1 (No. 26), 40 atoms in the conventional cell
Cell: a = 15.361 Å, b = 5.408 Å, c = 5.492 Å
Na ×4 at 0.2463 0.7406 0.9950; neighbours 9 O at 2.32–2.91 Å
Na ×2 at 0.5000 0.2592 0.5436; neighbours 9 O at 2.40–3.03 Å
Eu ×2 at 0.0000 0.2584 0.5432; neighbours 12 O at 2.36–3.27 Å
Ti ×4 at 0.1286 0.7600 0.5139; neighbours 6 O at 1.83–2.15 Å
Nb ×4 at 0.6258 0.2425 0.0241; neighbours 6 O at 1.87–2.11 Å
O ×2 at 0.0000 0.8296 0.4665; neighbours 2 Ti at 2.03 Å, 4 Eu at 2.36–3.20 Å
O ×2 at 0.5000 0.8158 0.4744; neighbours 2 Nb at 1.98 Å, 3 Na at 2.40–3.03 Å
O ×4 at 0.3578 0.9476 0.1955; neighbours 2 Nb at 1.87–2.09 Å, 3 Na at 2.32–2.91 Å
O ×4 at 0.8656 0.9532 0.1915; neighbours 2 Ti at 1.83–2.06 Å, 2 Na at 2.33–2.91 Å, 2 Eu at 2.50–3.27 Å
O ×4 at 0.7523 0.3124 0.0048; neighbours 1 Ti at 1.87 Å, 1 Nb at 1.98 Å, 3 Na at 2.32–2.81 Å
O ×4 at 0.9019 0.4618 0.2704; neighbours 2 Ti at 1.91–2.15 Å, 2 Eu at 2.39–2.47 Å, 1 Na at 2.81 Å
O ×4 at 0.3909 0.4511 0.2906; neighbours 2 Nb at 1.87–2.11 Å, 3 Na at 2.41–2.70 Å
Volume 228.1 Å³ per formula unit, formation energy -5742 kJ/mol

---

### Pu2Pt3Si5
Space group Ibam (No. 72), 40 atoms in the conventional cell
Cell: a = 9.903 Å, b = 11.388 Å, c = 5.992 Å
Pu ×8 at 0.2702 0.6299 0.0000; neighbours 10 Si at 2.98–3.26 Å, 7 Pt at 3.08–3.40 Å, 4 Pu at 4.08–4.21 Å
Si ×4 at 0.0000 0.0000 0.2500; neighbours 4 Pt at 2.43 Å, 4 Pu at 3.10 Å
Si ×8 at 0.0000 0.7274 0.2500; neighbours 3 Pt at 2.41–2.59 Å, 2 Si at 2.50 Å, 4 Pu at 3.17–3.26 Å
Si ×8 at 0.8479 0.3888 0.5000; neighbours 3 Pt at 2.36–2.47 Å, 2 Si at 2.50 Å, 4 Pu at 2.98–3.22 Å
Pt ×4 at 0.0000 0.5000 0.7500; neighbours 6 Si at 2.47–2.59 Å, 2 Pt at 3.00 Å, 4 Pu at 3.40 Å
Pt ×8 at 0.1110 0.8627 0.0000; neighbours 5 Si at 2.36–2.43 Å, 5 Pu at 3.08–3.38 Å
Volume 168.9 Å³ per formula unit, formation energy -843 kJ/mol

---

### CsHg5Cl11
Space group C2/m (No. 12), 34 atoms in the conventional cell
Cell: a = 11.709 Å, b = 14.002 Å, c = 6.600 Å, β = 119.65 °
Cs ×2 at 0.0000 0.0000 0.0000; neighbours 12 Cl at 3.30–4.07 Å
Hg ×8 at 0.8150 0.8304 0.3147; neighbours 5 Cl at 2.31–3.20 Å
Hg ×2 at 0.5000 0.0000 0.0000; neighbours 6 Cl at 2.30–3.18 Å
Cl ×8 at 0.2951 0.1243 0.0718; neighbours 2 Hg at 2.31–3.18 Å, 1 Cs at 3.68 Å
Cl ×8 at 0.5772 0.7232 0.3034; neighbours 3 Hg at 2.32–3.20 Å, 1 Cs at 3.58 Å
Cl ×2 at 0.0000 0.0000 0.5000; neighbours 4 Hg at 3.03 Å, 2 Cs at 3.30 Å
Cl ×4 at 0.3488 0.0000 0.6086; neighbours 1 Hg at 2.30 Å, 1 Cs at 4.07 Å
Volume 470.1 Å³ per formula unit, formation energy -1631 kJ/mol

---

### Mg2Y
Space group P6_3/mmc (No. 194), 6 atoms in the conventional cell
Cell: a = 3.412 Å, c = 16.006 Å
Y ×2 at 0.3333 0.6667 0.2500; neighbours 6 Mg at 3.37 Å, 6 Y at 3.41 Å
Mg ×4 at 0.6667 0.3333 0.4210; neighbours 9 Mg at 3.20–3.41 Å, 3 Y at 3.37 Å
Volume 80.7 Å³ per formula unit, formation energy 13 kJ/mol
Same arrangement of atoms: Mg2Sn, Mg2Cd, LiMg2

---

### AgMgF3
Space group Pm-3m (No. 221), 5 atoms in the conventional cell
Cell: a = 3.896 Å
Mg ×1 at 0.5000 0.5000 0.5000; neighbours 6 F at 1.95 Å
Ag ×1 at 0.0000 0.0000 0.0000
F ×3 at 0.0000 0.5000 0.5000; neighbours 2 Mg at 1.95 Å
Volume 59.1 Å³ per formula unit, formation energy -1335 kJ/mol
Same arrangement of atoms: K3CO, LiCrO3, NaPaO3

---

### LiCoH24C8N8O12
Space group P-3m1 (No. 164), 54 atoms in the conventional cell
Cell: a = 8.743 Å, c = 6.990 Å
Li ×1 at 0.0000 0.0000 0.5000; neighbours 6 O at 2.02 Å
Co ×1 at 0.0000 0.0000 0.0000; neighbours 6 N at 1.96 Å
H ×12 at 0.3560 0.9170 0.6580; neighbours 1 C at 1.09 Å
H ×6 at 0.2653 0.7347 0.3782; neighbours 1 C at 1.09 Å
H ×6 at 0.5744 0.4256 0.1333; neighbours 1 C at 1.08 Å
C ×6 at 0.8523 0.4262 0.2885; neighbours 3 H at 1.08 Å, 1 N at 1.49 Å
C ×2 at 0.6667 0.3333 0.5723; neighbours 3 H at 1.09 Å, 1 N at 1.49 Å
N ×2 at 0.6667 0.3333 0.3590; neighbours 4 C at 1.49 Å
N ×6 at 0.8915 0.7831 0.8480; neighbours 2 O at 1.23–1.24 Å, 1 Co at 1.96 Å
O ×6 at 0.1792 0.3584 0.0668; neighbours 1 N at 1.23 Å
O ×6 at 0.8919 0.7839 0.6702; neighbours 1 N at 1.24 Å, 1 Li at 2.02 Å
Volume 462.8 Å³ per formula unit, formation energy -1685 kJ/mol

---

### Na5Ti2Nb2Si5PO24
Space group P1 (No. 1), 117 atoms in the conventional cell
Cell: a = 8.816 Å, b = 8.816 Å, c = 21.778 Å, α = 90.00 °, β = 89.75 °, γ = 60.04 °
Na: neighbours 6 to 8 O at 2.28–3.03 Å
Ti: neighbours 6 O at 1.83–2.13 Å
Nb: neighbours 6 O at 1.87–2.09 Å
Si: neighbours 4 O at 1.59–1.66 Å
P: neighbours 4 O at 1.50–1.56 Å
O: neighbours 0 to 1 Si at 1.59–1.66 Å, 0 to 1 Ti at 1.83–2.13 Å, 0 to 3 Na at 2.28–3.03 Å, 0 to 1 Nb at 1.87–2.09 Å, 0 to 1 P at 1.50–1.56 Å
Volume 488.8 Å³ per formula unit, formation energy -10893 kJ/mol

---

### Sm6U3O17
Space group P1 (No. 1), 26 atoms in the conventional cell
Cell: a = 5.415 Å, b = 6.547 Å, c = 11.425 Å, α = 95.96 °, β = 102.72 °, γ = 112.99 °
Sm ×1 at 0.9595 0.9477 0.6141; neighbours 8 O at 2.34–2.46 Å
Sm ×1 at 0.5090 0.8298 0.8248; neighbours 7 O at 2.30–2.41 Å
Sm ×1 at 0.0164 0.7045 0.0572; neighbours 7 O at 2.28–2.40 Å
Sm ×1 at 0.2539 0.2974 0.9385; neighbours 7 O at 2.26–2.43 Å
Sm ×1 at 0.8537 0.1684 0.1779; neighbours 7 O at 2.30–2.40 Å
Sm ×1 at 0.4020 0.0557 0.3864; neighbours 8 O at 2.32–2.47 Å
U ×1 at 0.5881 0.5989 0.2670; neighbours 8 O at 2.04–2.91 Å
U ×1 at 0.1664 0.4980 0.5046; neighbours 8 O at 2.05–2.66 Å
U ×1 at 0.7171 0.3854 0.7216; neighbours 8 O at 2.13–2.51 Å
O ×1 at 0.8595 0.1380 0.7747; neighbours 1 U at 2.14 Å, 3 Sm at 2.29–2.39 Å
O ×1 at 0.6548 0.4202 0.1116; neighbours 1 U at 2.20 Å, 3 Sm at 2.37–2.40 Å
O ×1 at 0.2026 0.4548 0.1244; neighbours 1 U at 2.13 Å, 3 Sm at 2.33–2.38 Å
O ×1 at 0.9380 0.8558 0.2388; neighbours 1 U at 2.10 Å, 3 Sm at 2.40–2.45 Å
O ×1 at 0.7678 0.3630 0.3414; neighbours 2 U at 2.27–2.30 Å, 2 Sm at 2.38–2.41 Å
O ×1 at 0.5735 0.7688 0.4235; neighbours 2 U at 2.04–2.66 Å, 2 Sm at 2.43–2.46 Å
O ×1 at 0.1057 0.7761 0.4656; neighbours 2 U at 2.05–2.91 Å, 2 Sm at 2.33–2.38 Å
O ×1 at 0.2992 0.2407 0.5575; neighbours 2 U at 2.16–2.37 Å, 2 Sm at 2.35–2.47 Å
O ×1 at 0.5752 0.6635 0.6542; neighbours 2 U at 2.25–2.37 Å, 2 Sm at 2.30–2.36 Å
O ×1 at 0.0680 0.6363 0.6673; neighbours 2 U at 2.23 Å, 2 Sm at 2.41–2.43 Å
O ×1 at 0.3629 0.1072 0.7811; neighbours 3 Sm at 2.30–2.39 Å, 1 U at 2.36 Å
O ×1 at 0.1546 0.5914 0.8970; neighbours 3 Sm at 2.26–2.33 Å, 1 U at 2.51 Å
O ×1 at 0.6358 0.5393 0.8738; neighbours 1 U at 2.13 Å, 3 Sm at 2.34–2.39 Å
O ×1 at 0.9068 0.9994 0.0019; neighbours 4 Sm at 2.32–2.43 Å
O ×1 at 0.4580 0.8924 0.2041; neighbours 3 Sm at 2.31–2.37 Å, 1 U at 2.41 Å
O ×1 at 0.2620 0.3424 0.3351; neighbours 2 U at 2.26–2.35 Å, 2 Sm at 2.30–2.36 Å
O ×1 at 0.7929 0.2248 0.5560; neighbours 2 U at 2.26–2.36 Å, 2 Sm at 2.32–2.41 Å
Volume 355.5 Å³ per formula unit, formation energy -9379 kJ/mol